Relaxed crystal structure (computed, from a machine-learned potential, ±1.2 kcal/mol per atom)

Dy2AgSb3
Space group Cm (No. 8), 12 atoms in the conventional cell
Cell: a = 7.771 Å, b = 4.476 Å, c = 9.598 Å, β = 100.75 °
Dy ×2 at 0.1885 0.0000 0.1864; neighbours 6 Sb at 3.04–3.13 Å, 3 Ag at 3.71–3.74 Å, 9 Dy at 4.25–4.48 Å
Dy ×2 at 0.2785 0.5000 0.8247; neighbours 6 Sb at 3.04–3.12 Å, 1 Ag at 3.45 Å, 9 Dy at 4.25–4.48 Å
Ag ×2 at 0.0837 0.5000 0.4710; neighbours 5 Sb at 2.78–2.85 Å, 4 Dy at 3.45–3.74 Å
Sb ×2 at 0.0760 0.0000 0.6529; neighbours 2 Ag at 2.85 Å, 1 Sb at 2.91 Å, 3 Dy at 3.04–3.08 Å
Sb ×2 at 0.3895 0.5000 0.3599; neighbours 3 Ag at 2.78–2.80 Å, 1 Sb at 2.91 Å, 3 Dy at 3.04–3.10 Å
Sb ×2 at 0.4840 0.0000 0.0051; neighbours 6 Dy at 3.09–3.13 Å
Volume 164.0 Å³ per formula unit, formation energy -106 kcal/mol